Relaxed crystal structure (calculated, from a machine-learned potential, ±3 kJ/mol per atom)

Sr3MnF12
Space group P1 (No. 1), 16 atoms in the conventional cell
Cell: a = 4.598 Å, b = 7.037 Å, c = 7.632 Å, α = 113.20 °, β = 100.55 °, γ = 92.06 °
Sr ×1 at 0.1359 0.5220 0.0191; neighbours 10 F at 2.43–2.91 Å
Sr ×1 at 0.4673 0.5131 0.5920; neighbours 11 F at 2.39–3.02 Å
Sr ×1 at 0.9012 0.0227 0.4753; neighbours 9 F at 2.40–2.84 Å
Mn ×1 at 0.0574 0.0216 0.9669; neighbours 6 F at 1.77–1.84 Å
F ×1 at 0.3166 0.2118 0.1675; neighbours 1 Mn at 1.78 Å, 2 Sr at 2.91–3.02 Å
F ×1 at 0.7959 0.8491 0.7397; neighbours 1 Mn at 1.84 Å, 2 Sr at 2.48–2.84 Å
F ×1 at 0.9877 0.4178 0.6590; neighbours 4 Sr at 2.48–2.55 Å
F ×1 at 0.5452 0.6759 0.3316; neighbours 3 Sr at 2.56–2.72 Å
F ×1 at 0.8769 0.3453 0.3831; neighbours 3 Sr at 2.63–2.83 Å
F ×1 at 0.6013 0.5137 0.9105; neighbours 3 Sr at 2.39–2.44 Å
F ×1 at 0.9413 0.9045 0.1222; neighbours 1 Mn at 1.83 Å, 2 Sr at 2.53–2.72 Å
F ×1 at 0.4218 0.1408 0.5019; neighbours 3 Sr at 2.40–2.45 Å
F ×1 at 0.1826 0.1376 0.8157; neighbours 1 Mn at 1.81 Å, 2 Sr at 2.47–2.57 Å
F ×1 at 0.1623 0.6926 0.3905; neighbours 3 Sr at 2.56–2.61 Å
F ×1 at 0.8037 0.2096 0.0175; neighbours 1 Mn at 1.77 Å, 1 Sr at 2.63 Å
F ×1 at 0.3029 0.8219 0.9074; neighbours 1 Mn at 1.80 Å, 2 Sr at 2.70–2.78 Å
Volume 221.5 Å³ per formula unit, formation energy -4685 kJ/mol

Relaxed crystal structures

### Ba2MgNiWO6
Space group R3m (No. 160), 33 atoms in the conventional cell
Cell: a = 5.880 Å, c = 15.541 Å
Ba ×3 at 0.6667 0.3333 0.1160; neighbours 12 O at 2.92–3.28 Å
Ba ×3 at 0.0000 0.0000 0.2409; neighbours 12 O at 2.78–3.41 Å
Mg ×3 at 0.3333 0.6667 0.2369; neighbours 3 O at 1.90 Å
Ni ×3 at 0.3333 0.6667 0.0849; neighbours 3 O at 1.86 Å
W ×3 at 0.0000 0.0000 0.0171; neighbours 6 O at 1.92–1.98 Å
O ×9 at 0.1506 0.3013 0.0917; neighbours 1 Ni at 1.86 Å, 1 W at 1.92 Å, 4 Ba at 2.78–3.41 Å
O ×9 at 0.5115 0.4885 0.2738; neighbours 1 Mg at 1.90 Å, 1 W at 1.98 Å, 4 Ba at 2.92–3.28 Å
Volume 155.2 Å³ per formula unit, formation energy -2540 kJ/mol
Same arrangement of atoms: Ba2MgNiMoO6

### Li4V3P8O29
Space group P1 (No. 1), 88 atoms in the conventional cell
Cell: a = 9.525 Å, b = 9.591 Å, c = 13.874 Å, α = 89.64 °, β = 86.60 °, γ = 60.25 °
Li: neighbours 4 to 5 O at 1.80–2.25 Å
V: neighbours 6 O at 1.70–2.03 Å
P: neighbours 4 O at 1.45–1.65 Å
O: neighbours 1 to 2 P at 1.45–1.65 Å, 0 to 2 Li at 1.80–2.25 Å, 0 to 1 V at 1.70–2.03 Å
Volume 549.1 Å³ per formula unit, formation energy -10249 kJ/mol